## Relaxed crystal structure (calculated, ±0.05 eV per atom)

Cr7C3
Space group Pnma (No. 62), 40 atoms in the conventional cell
Cell: a = 4.512 Å, b = 7.001 Å, c = 12.030 Å
Cr ×8; neighbours 3 C at 2.02–2.05 Å, 11 Cr at 2.57–2.73 Å
Cr ×8; neighbours 4 C at 2.07–2.49 Å, 11 Cr at 2.46–2.75 Å
Cr ×4; neighbours 3 C at 2.00–2.02 Å, 12 Cr at 2.54–2.75 Å
Cr ×4; neighbours 4 C at 2.08–2.51 Å, 11 Cr at 2.52–2.70 Å
Cr ×4; neighbours 3 C at 2.00–2.04 Å, 11 Cr at 2.56–2.73 Å
C ×8; neighbours 8 Cr at 2.02–2.51 Å
C ×4; neighbours 8 Cr at 2.00–2.49 Å
Volume 95.0 Å³ per formula unit, formation energy −0.93 eV per formula unit